# Crystal structures of MgBiVO5 (computed, ±5 kJ/mol)

A) Pbca, 103.0 Å³ per formula unit, energy above the lowest 30.0 kJ/mol; a = 5.155 Å, b = 15.404 Å, c = 10.379 Å
   Mg (0.499, 0.950, 0.866): 6 O at 2.06–2.24 Å
   V (0.985, 0.089, 0.897): 4 O at 1.70–1.74 Å
   Bi (0.996, 0.730, 0.357): 5 O at 2.10–2.53 Å
   O (0.920, 0.187, 0.820): 1 V at 1.74 Å, 2 Bi at 2.28–2.53 Å
   O (0.306, 0.555, 0.543): 1 V at 1.71 Å, 2 Mg at 2.10–2.13 Å
   O (0.320, 0.657, 0.289): 1 Mg at 2.06 Å, 2 Bi at 2.10–2.13 Å
   O (0.637, 0.014, 0.696): 1 V at 1.70 Å, 2 Mg at 2.13–2.21 Å
   O (0.185, 0.383, 0.525): 1 V at 1.74 Å, 1 Mg at 2.24 Å, 1 Bi at 2.32 Å
B) P2_1/c, 109.9 Å³ per formula unit, energy above the lowest 0.0 kJ/mol; a = 5.279 Å, b = 11.588 Å, c = 7.808 Å, β = 113.1 °
   Mg (0.949, 0.080, 0.824): 6 O at 2.03–2.14 Å
   V (0.309, 0.351, 0.025): 4 O at 1.68–1.75 Å
   Bi (0.431, 0.907, 0.819): 6 O at 2.12–2.80 Å
   O (0.761, 0.927, 0.677): 1 V at 1.72 Å, 1 Mg at 2.13 Å, 1 Bi at 2.42 Å
   O (0.207, 0.069, 0.676): 1 V at 1.75 Å, 1 Mg at 2.10 Å, 1 Bi at 2.26 Å
   O (0.350, 0.827, 0.373): 1 V at 1.68 Å, 1 Mg at 2.03 Å, 1 Bi at 2.80 Å
   O (0.736, 0.474, 0.483): 2 Mg at 2.07–2.14 Å, 2 Bi at 2.12–2.20 Å
   O (0.832, 0.715, 0.516): 1 V at 1.71 Å, 1 Mg at 2.06 Å, 1 Bi at 2.51 Å


# Crystal structures of MgBiWO5 (±7 meV/atom)

1) P2_1/c, 117.1 Å³ per formula unit, energy above the lowest 0 meV/atom
   Mg: 6 O at 1.95–2.20 Å
   Bi: 2 to 4 O at 2.05–2.70 Å
   W: 5 O at 1.76–2.38 Å
   O: 0 to 2 W at 1.76–2.38 Å, 0 to 2 Bi at 2.05–2.70 Å, 0 to 2 Mg at 1.95–2.20 Å

2) P2_1/c, 126.6 Å³ per formula unit, energy above the lowest 54 meV/atom
   Mg: 6 O at 2.02–2.19 Å
   Bi: 4 O at 2.18–2.91 Å
   W: 4 O at 1.76–1.79 Å
   O: 0 to 1 W at 1.76–1.79 Å, 1 to 2 Mg at 2.02–2.19 Å, 0 to 2 Bi at 2.18–2.91 Å


# Crystal structures of MgBr2O6 (±6 kJ/mol)

a) C2/m, 145.0 Å³ per formula unit, energy above the lowest 65.0 kJ/mol; a = 9.703 Å, b = 5.596 Å, c = 6.053 Å, β = 118.0 °
   Mg: 6 O at 2.09 Å
   Br: 3 O at 1.65 Å
   O: 1 Br at 1.65 Å, 1 Mg at 2.09 Å

b) C2/m, 130.9 Å³ per formula unit, energy above the lowest 0.0 kJ/mol; a = 8.031 Å, b = 5.431 Å, c = 6.475 Å, β = 112.0 °
   Mg: 6 O at 2.03–2.12 Å
   Br: 3 O at 1.64–1.65 Å
   O: 1 Br at 1.64–1.65 Å, 1 Mg at 2.03–2.12 Å

c) P1, 179.6 Å³ per formula unit, energy above the lowest 150.2 kJ/mol; a = 4.442 Å, b = 6.337 Å, c = 7.183 Å, α = 112.8 °, β = 103.7 °, γ = 91.2 °
   Mg: 4 O at 1.88–2.56 Å
   Br: 1 O at 1.78 Å
   O: 0 to 1 Br at 1.78 Å, 0 to 1 Mg at 1.88–2.56 Å, 0 to 1 O at 1.21 Å